Crystal structures (calculated, ±5 kJ/mol per atom)

### Ca4Al6WO16
Space group I-4 (No. 82), 54 atoms in the conventional cell
Cell: a = 9.222 Å, c = 9.435 Å
Ca ×8 at 0.2489 0.7863 0.5162; neighbours 7 O at 2.33–3.11 Å
Al ×8 at 0.5163 0.7475 0.2564; neighbours 4 O at 1.74 Å
Al ×2 at 0.0000 0.0000 0.5000; neighbours 4 O at 1.72 Å
Al ×2 at 0.5000 0.5000 0.5000; neighbours 4 O at 1.76 Å
W ×2 at 0.5000 0.0000 0.7500; neighbours 4 O at 1.78 Å
O ×8 at 0.0139 0.8431 0.5974; neighbours 2 Al at 1.72–1.74 Å, 2 Ca at 2.36–2.51 Å
O ×8 at 0.3503 0.5690 0.5939; neighbours 2 Al at 1.74 Å, 1 Ca at 2.33 Å
O ×8 at 0.3515 0.8322 0.2911; neighbours 2 Al at 1.74 Å, 2 Ca at 2.36–2.96 Å
O ×8 at 0.9823 0.6560 0.3590; neighbours 1 W at 1.78 Å, 2 Ca at 2.33–3.11 Å
Volume 401.2 Å³ per formula unit, formation energy -8572 kJ/mol
Same arrangement of atoms: Ca4Al6MoO16

### Na2TiH4O5
Space group Pc (No. 7), 24 atoms in the conventional cell
Cell: a = 2.960 Å, b = 4.583 Å, c = 17.637 Å, β = 98.59 °
Na ×2 at 0.4405 0.7655 0.4004; neighbours 6 O at 2.22–2.65 Å
Na ×2 at 0.5458 0.7488 0.5994; neighbours 6 O at 2.24–2.55 Å
Ti ×2 at 0.9891 0.6957 0.9999; neighbours 5 O at 1.75–2.00 Å
H ×2 at 0.9317 0.8731 0.1559; neighbours 1 O at 0.99 Å
H ×2 at 0.0851 0.6323 0.8450; neighbours 1 O at 1.00 Å
H ×2 at 0.1505 0.5385 0.2721; neighbours 1 O at 0.97 Å
H ×2 at 0.8711 0.9509 0.7283; neighbours 1 O at 0.96 Å
O ×2 at 0.9894 0.3145 0.9995; neighbours 1 Ti at 1.75 Å, 4 Na at 2.23–2.38 Å
O ×2 at 0.4184 0.2386 0.4262; neighbours 2 Ti at 1.97–2.00 Å, 2 Na at 2.22–2.46 Å
O ×2 at 0.5631 0.2436 0.5738; neighbours 2 Ti at 1.96–2.00 Å, 2 Na at 2.31–2.36 Å
O ×2 at 0.0892 0.0121 0.1940; neighbours 2 H at 0.96–0.99 Å, 2 Na at 2.40–2.55 Å
O ×2 at 0.9261 0.4962 0.8056; neighbours 2 H at 0.97–1.00 Å, 2 Na at 2.41–2.65 Å
Volume 118.3 Å³ per formula unit, formation energy -2103 kJ/mol

### MgSi
Space group P-1 (No. 2), 24 atoms in the conventional cell
Cell: a = 5.522 Å, b = 6.050 Å, c = 13.468 Å, α = 85.59 °, β = 83.90 °, γ = 85.40 °
Mg ×2 at 0.7421 0.5192 0.7211; neighbours 6 Si at 2.78–2.98 Å, 5 Mg at 3.13–3.49 Å
Mg ×2 at 0.6845 0.6047 0.4150; neighbours 6 Si at 2.82–3.00 Å, 5 Mg at 3.03–3.42 Å
Mg ×2 at 0.4413 0.7211 0.0735; neighbours 5 Si at 2.70–3.07 Å, 5 Mg at 3.13–3.43 Å
Mg ×2 at 0.8931 0.0099 0.7458; neighbours 7 Si at 2.71–2.96 Å, 5 Mg at 2.99–3.34 Å
Mg ×2 at 0.6580 0.1097 0.4034; neighbours 6 Si at 2.64–2.95 Å, 6 Mg at 3.03–3.49 Å
Mg ×2 at 0.0250 0.2518 0.0619; neighbours 5 Si at 2.66–2.98 Å, 4 Mg at 2.99–3.33 Å
Si ×2 at 0.2329 0.6285 0.7683; neighbours 2 Si at 2.43–2.47 Å, 6 Mg at 2.68–2.98 Å
Si ×2 at 0.1489 0.7415 0.4415; neighbours 2 Si at 2.43–2.48 Å, 6 Mg at 2.69–3.00 Å
Si ×2 at 0.9403 0.6984 0.1373; neighbours 2 Si at 2.39–2.47 Å, 6 Mg at 2.66–2.96 Å
Si ×2 at 0.3935 0.1231 0.7636; neighbours 2 Si at 2.39–2.51 Å, 5 Mg at 2.72–2.94 Å
Si ×2 at 0.1757 0.1499 0.4311; neighbours 2 Si at 2.43–2.48 Å, 6 Mg at 2.64–2.95 Å
Si ×2 at 0.4958 0.2185 0.1281; neighbours 2 Si at 2.43–2.51 Å, 6 Mg at 2.70–3.07 Å
Volume 37.1 Å³ per formula unit, formation energy 10 kJ/mol

### Cu5SeCl5O4
Space group P2_1 (No. 4), 30 atoms in the conventional cell
Cell: a = 9.123 Å, b = 6.153 Å, c = 9.568 Å, β = 91.72 °
Cu ×2 at 0.8723 0.2473 0.0133; neighbours 1 O at 1.97 Å, 3 Cl at 2.23–2.31 Å
Cu ×2 at 0.2828 0.2439 0.5012; neighbours 3 O at 1.92–2.13 Å, 2 Cl at 2.21–2.39 Å
Cu ×2 at 0.1097 0.2422 0.7750; neighbours 2 O at 1.89–1.98 Å, 2 Cl at 2.25–2.29 Å
Cu ×2 at 0.9998 0.9962 0.4981; neighbours 4 O at 1.89–1.96 Å
Cu ×2 at 0.5967 0.1311 0.2165; neighbours 4 Cl at 2.24–2.69 Å
Se ×2 at 0.2439 0.7451 0.3163; neighbours 3 O at 1.69–1.73 Å
Cl ×2 at 0.5003 0.2758 0.4079; neighbours 2 Cu at 2.21–2.24 Å
Cl ×2 at 0.1257 0.2455 0.0104; neighbours 2 Cu at 2.25–2.31 Å
Cl ×2 at 0.8788 0.2505 0.2502; neighbours 2 Cu at 2.27–2.69 Å
Cl ×2 at 0.3574 0.2577 0.7426; neighbours 3 Cu at 2.29–2.39 Å
Cl ×2 at 0.6280 0.2491 0.9978; neighbours 2 Cu at 2.23 Å
O ×2 at 0.0905 0.2443 0.5777; neighbours 4 Cu at 1.89–1.92 Å
O ×2 at 0.1035 0.7423 0.1905; neighbours 1 Se at 1.73 Å, 2 Cu at 1.97 Å
O ×2 at 0.1898 0.9627 0.4102; neighbours 1 Se at 1.69 Å, 2 Cu at 1.96–2.10 Å
O ×2 at 0.8101 0.0349 0.5841; neighbours 1 Se at 1.69 Å, 2 Cu at 1.95–2.13 Å
Volume 268.5 Å³ per formula unit, formation energy -1178 kJ/mol

### Li5Mn2C2P2O14
Space group P1 (No. 1), 50 atoms in the conventional cell
Cell: a = 6.386 Å, b = 8.390 Å, c = 9.955 Å, α = 95.04 °, β = 93.71 °, γ = 95.12 °
Li ×1 at 0.7518 0.1020 0.6057; neighbours 4 O at 1.87–2.31 Å
Li ×1 at 0.0098 0.2470 0.8176; neighbours 4 O at 1.88–2.06 Å
Li ×1 at 0.5482 0.2516 0.8615; neighbours 4 O at 1.89–2.12 Å
Li ×1 at 0.0010 0.2415 0.3050; neighbours 4 O at 1.91–2.03 Å
Li ×1 at 0.5440 0.2584 0.3557; neighbours 4 O at 1.96–2.04 Å
Li ×1 at 0.4363 0.7402 0.6409; neighbours 4 O at 1.88–2.05 Å
Li ×1 at 0.4727 0.7495 0.1390; neighbours 4 O at 1.96–2.01 Å
Li ×1 at 0.0544 0.7218 0.1521; neighbours 4 O at 1.92–2.22 Å
Li ×1 at 0.2139 0.9136 0.8873; neighbours 3 O at 1.87–1.92 Å
Li ×1 at 0.2268 0.9110 0.3944; neighbours 3 O at 1.86–2.00 Å
Mn ×1 at 0.2517 0.3480 0.5965; neighbours 6 O at 2.09–2.34 Å
Mn ×1 at 0.2538 0.3455 0.0962; neighbours 6 O at 2.06–2.33 Å
Mn ×1 at 0.7491 0.6661 0.9044; neighbours 6 O at 1.92–2.20 Å
Mn ×1 at 0.7478 0.6664 0.4093; neighbours 6 O at 1.87–2.19 Å
P ×1 at 0.7516 0.4151 0.6322; neighbours 4 O at 1.53 Å
P ×1 at 0.7497 0.4203 0.1328; neighbours 4 O at 1.51–1.57 Å
P ×1 at 0.2399 0.5887 0.8652; neighbours 4 O at 1.52–1.55 Å
P ×1 at 0.2382 0.5882 0.3602; neighbours 4 O at 1.52–1.55 Å
C ×1 at 0.2688 0.0477 0.6624; neighbours 3 O at 1.26–1.31 Å
C ×1 at 0.2644 0.0442 0.1574; neighbours 3 O at 1.26–1.30 Å
C ×1 at 0.7438 0.9437 0.8486; neighbours 3 O at 1.26–1.32 Å
C ×1 at 0.7396 0.9512 0.3616; neighbours 3 O at 1.25–1.32 Å
O ×1 at 0.2397 0.0709 0.5376; neighbours 1 C at 1.28 Å, 1 Li at 1.86 Å, 1 Mn at 2.34 Å
O ×1 at 0.7502 0.0796 0.7989; neighbours 1 C at 1.28 Å, 3 Li at 1.95–2.10 Å
O ×1 at 0.2465 0.0707 0.0343; neighbours 1 C at 1.26 Å, 1 Li at 1.87 Å, 1 Mn at 2.33 Å
O ×1 at 0.2789 0.1737 0.7508; neighbours 1 C at 1.31 Å, 2 Li at 2.01 Å, 1 Mn at 2.22 Å
O ×1 at 0.7461 0.0899 0.3241; neighbours 1 C at 1.25 Å, 2 Li at 2.00 Å
O ×1 at 0.2791 0.1658 0.2490; neighbours 1 C at 1.30 Å, 2 Li at 1.99–2.03 Å, 1 Mn at 2.24 Å
O ×1 at 0.9315 0.3051 0.6322; neighbours 1 P at 1.54 Å, 2 Li at 1.95–1.99 Å, 1 Mn at 2.10 Å
O ×1 at 0.5652 0.3136 0.5520; neighbours 1 P at 1.53 Å, 2 Li at 1.96–2.31 Å, 1 Mn at 2.12 Å
O ×1 at 0.9359 0.3207 0.1350; neighbours 1 P at 1.51 Å, 1 Li at 1.91 Å, 1 Mn at 2.09 Å
O ×1 at 0.5635 0.3343 0.0451; neighbours 1 P at 1.52 Å, 1 Li at 1.89 Å, 1 Mn at 2.08 Å
O ×1 at 0.1709 0.4259 0.9121; neighbours 1 P at 1.52 Å, 1 Li at 1.88 Å, 1 Mn at 2.06 Å
O ×1 at 0.7009 0.4518 0.7801; neighbours 1 P at 1.54 Å, 1 Mn at 2.08 Å, 1 Li at 2.12 Å
O ×1 at 0.1768 0.4239 0.4058; neighbours 1 P at 1.52 Å, 1 Li at 1.97 Å, 1 Mn at 2.09 Å
O ×1 at 0.6884 0.4551 0.2799; neighbours 1 P at 1.55 Å, 1 Li at 2.04 Å, 1 Mn at 2.09 Å
O ×1 at 0.2815 0.5694 0.7160; neighbours 1 P at 1.52 Å, 1 Li at 1.90 Å, 1 Mn at 2.10 Å
O ×1 at 0.8065 0.5709 0.5681; neighbours 1 P at 1.53 Å, 1 Mn at 1.87 Å
O ×1 at 0.2827 0.5770 0.2098; neighbours 1 P at 1.54 Å, 2 Li at 2.01–2.06 Å, 1 Mn at 2.15 Å
O ×1 at 0.8096 0.5854 0.0765; neighbours 1 P at 1.57 Å, 1 Li at 1.92 Å, 1 Mn at 1.93 Å
O ×1 at 0.0694 0.7048 0.8957; neighbours 1 P at 1.55 Å, 1 Li at 1.92 Å, 1 Mn at 2.05 Å
O ×1 at 0.4424 0.6703 0.9474; neighbours 1 P at 1.55 Å, 1 Li at 1.96 Å, 1 Mn at 2.03 Å
O ×1 at 0.4327 0.6753 0.4456; neighbours 1 P at 1.55 Å, 1 Li at 1.97 Å, 1 Mn at 2.07 Å
O ×1 at 0.0584 0.7004 0.3733; neighbours 1 P at 1.55 Å, 2 Li at 1.97–2.22 Å, 1 Mn at 2.04 Å
O ×1 at 0.7021 0.8094 0.7673; neighbours 1 C at 1.32 Å, 1 Mn at 1.92 Å, 1 Li at 2.05 Å
O ×1 at 0.2871 0.9113 0.7036; neighbours 1 C at 1.26 Å, 2 Li at 1.88–1.92 Å
O ×1 at 0.7109 0.8205 0.2757; neighbours 1 C at 1.32 Å, 1 Mn at 1.95 Å, 1 Li at 1.99 Å
O ×1 at 0.7811 0.9242 0.9715; neighbours 1 C at 1.26 Å, 1 Mn at 2.20 Å
O ×1 at 0.2651 0.9022 0.1964; neighbours 1 C at 1.29 Å, 3 Li at 1.93–2.00 Å
O ×1 at 0.7635 0.9202 0.4852; neighbours 1 C at 1.28 Å, 1 Li at 1.87 Å, 1 Mn at 2.19 Å
Volume 263.9 Å³ per formula unit, formation energy -5495 kJ/mol

### ErCu4Ag
Space group F-43m (No. 216), 24 atoms in the conventional cell
Cell: a = 7.066 Å
Er ×4 at 0.0000 0.5000 0.0000; neighbours 12 Cu at 2.93 Å, 4 Ag at 3.06 Å
Cu ×16 at 0.8759 0.6241 0.6241; neighbours 6 Cu at 2.48–2.52 Å, 3 Ag at 2.93 Å, 3 Er at 2.93 Å
Ag ×4 at 0.2500 0.2500 0.2500; neighbours 12 Cu at 2.93 Å, 4 Er at 3.06 Å
Volume 88.2 Å³ per formula unit, formation energy -136 kJ/mol
Same arrangement of atoms: SmDyFe4, ErCo4In, LuNi4Cd, TbPdCu4

### TbNiSi
Space group Pnma (No. 62), 12 atoms in the conventional cell
Cell: a = 6.894 Å, b = 4.175 Å, c = 7.098 Å
Tb ×4 at 0.4909 0.7500 0.2975; neighbours 6 Ni at 2.87–3.17 Å, 6 Si at 2.91–3.04 Å, 8 Tb at 3.51–4.71 Å
Si ×4 at 0.8069 0.7500 0.5892; neighbours 4 Ni at 2.41–2.62 Å, 6 Tb at 2.91–3.04 Å
Ni ×4 at 0.6870 0.7500 0.9187; neighbours 4 Si at 2.41–2.62 Å, 6 Tb at 2.87–3.17 Å
Volume 51.1 Å³ per formula unit, formation energy -239 kJ/mol

### HoFe2Ge2
Space group I4/mmm (No. 139), 10 atoms in the conventional cell
Cell: a = 3.897 Å, c = 10.716 Å
Ho ×2 at 0.5000 0.5000 0.5000; neighbours 8 Ge at 3.02 Å, 8 Fe at 3.31 Å, 4 Ho at 3.90 Å
Fe ×4 at 0.0000 0.5000 0.2500; neighbours 4 Ge at 2.42 Å, 4 Fe at 2.76 Å, 4 Ho at 3.31 Å
Ge ×4 at 0.5000 0.5000 0.1154; neighbours 4 Fe at 2.42 Å, 1 Ge at 2.47 Å, 4 Ho at 3.02 Å
Volume 81.4 Å³ per formula unit, formation energy -246 kJ/mol
Same arrangement of atoms: YbCr2Si2